Relaxed crystal structures (calculated, ±0.07 eV/atom)

Nd6Fe13Ga
Space group I4/mcm (No. 140), 80 atoms in the conventional cell
Cell: a = 8.023 Å, c = 22.678 Å
Nd ×8 at 0.0000 0.0000 0.3900; neighbours 12 Fe at 3.05–3.24 Å, 1 Ga at 3.18 Å, 5 Nd at 3.51–4.99 Å
Nd ×16 at 0.6649 0.1649 0.3098; neighbours 4 Fe at 2.94–3.28 Å, 2 Ga at 3.29 Å, 10 Nd at 3.33–4.24 Å
Ga ×4 at 0.0000 0.0000 0.2500; neighbours 10 Nd at 3.18–3.29 Å
Fe ×4 at 0.0000 0.5000 0.0000; neighbours 12 Fe at 2.40–2.55 Å
Fe ×16 at 0.7081 0.5666 0.0000; neighbours 11 Fe at 2.40–3.51 Å, 2 Nd at 3.05 Å
Fe ×16 at 0.6781 0.1781 0.4392; neighbours 9 Fe at 2.45–2.76 Å, 3 Nd at 2.94–3.16 Å
Fe ×16 at 0.1145 0.6145 0.4031; neighbours 7 Fe at 2.49–2.65 Å, 5 Nd at 3.11–3.28 Å
Volume 365.0 Å³ per formula unit, formation energy -0.060 eV/atom

NdFe2Ga8
Space group Pbam (No. 55), 44 atoms in the conventional cell
Cell: a = 12.357 Å, b = 14.304 Å, c = 4.008 Å
Nd ×4 at 0.8415 0.6806 0.5000; neighbours 15 Ga at 3.08–3.92 Å, 5 Fe at 3.95–4.03 Å, 2 Nd at 4.01 Å
Ga ×2 at 0.5000 0.0000 0.5000; neighbours 2 Fe at 2.33 Å, 8 Ga at 2.77–2.90 Å, 2 Nd at 3.24 Å
Ga ×2 at 0.0000 0.0000 0.0000; neighbours 4 Fe at 2.44 Å, 8 Ga at 2.67–2.92 Å
Ga ×4 at 0.7379 0.8247 0.0000; neighbours 2 Fe at 2.53 Å, 8 Ga at 2.62–3.04 Å, 2 Nd at 3.15 Å
Ga ×4 at 0.9499 0.8178 0.0000; neighbours 2 Fe at 2.60 Å, 6 Ga at 2.62–2.85 Å, 2 Nd at 3.11 Å
Ga ×4 at 0.6635 0.6222 0.0000; neighbours 2 Fe at 2.60 Å, 6 Ga at 2.62–3.04 Å, 2 Nd at 3.09 Å
Ga ×4 at 0.8369 0.9544 0.5000; neighbours 3 Fe at 2.40–2.54 Å, 6 Ga at 2.92–2.99 Å, 2 Nd at 3.92 Å
Ga ×4 at 0.5966 0.7465 0.5000; neighbours 2 Fe at 2.33 Å, 8 Ga at 2.80–2.88 Å, 2 Nd at 3.17–3.32 Å
Ga ×4 at 0.8311 0.5102 0.0000; neighbours 2 Fe at 2.53 Å, 8 Ga at 2.62–2.99 Å, 2 Nd at 3.16 Å
Ga ×4 at 0.5228 0.8674 0.0000; neighbours 2 Fe at 2.61 Å, 8 Ga at 2.73–2.95 Å, 2 Nd at 3.08 Å
Fe ×4 at 0.6517 0.9031 0.5000; neighbours 9 Ga at 2.33–2.61 Å, 3 Nd at 3.95–4.02 Å
Fe ×4 at 0.5345 0.5926 0.5000; neighbours 9 Ga at 2.33–2.60 Å, 1 Fe at 2.78 Å, 2 Nd at 4.00–4.03 Å
Volume 177.1 Å³ per formula unit, formation energy -0.380 eV/atom

Nd3GaFeS7
Space group P6_3 (No. 173), 24 atoms in the conventional cell
Cell: a = 9.853 Å, c = 6.033 Å
Nd ×6 at 0.7728 0.1478 0.5262; neighbours 8 S at 2.80–3.57 Å
Ga ×2 at 0.3333 0.6667 0.4476; neighbours 4 S at 2.23–2.27 Å
Fe ×2 at 0.0000 0.0000 0.8257; neighbours 6 S at 2.50–2.57 Å
S ×6 at 0.9086 0.4271 0.7965; neighbours 1 Ga at 2.27 Å, 3 Nd at 2.80–2.99 Å
S ×2 at 0.3333 0.6667 0.8172; neighbours 1 Ga at 2.23 Å, 3 Nd at 2.82 Å
S ×6 at 0.7626 0.8586 0.5849; neighbours 2 Fe at 2.50–2.57 Å, 4 Nd at 2.82–3.57 Å
Volume 253.6 Å³ per formula unit, formation energy -1.807 eV/atom

Nd3GaFeSe7
Space group P6_3 (No. 173), 24 atoms in the conventional cell
Cell: a = 10.186 Å, c = 6.383 Å
Nd ×6 at 0.3753 0.1557 0.8175; neighbours 8 Se at 2.92–3.82 Å
Ga ×2 at 0.3333 0.6667 0.8994; neighbours 4 Se at 2.37–2.39 Å
Fe ×2 at 0.0000 0.0000 0.5095; neighbours 6 Se at 2.63–2.71 Å
Se ×6 at 0.5204 0.4352 0.5474; neighbours 1 Ga at 2.39 Å, 3 Nd at 2.93–3.17 Å
Se ×2 at 0.3333 0.6667 0.5287; neighbours 1 Ga at 2.37 Å, 3 Nd at 2.92 Å
Se ×6 at 0.1025 0.8612 0.7495; neighbours 2 Fe at 2.63–2.71 Å, 4 Nd at 2.93–3.82 Å
Volume 286.7 Å³ per formula unit, formation energy -1.613 eV/atom

FeNi2Ga
Space group P4/mmm (No. 123), 4 atoms in the conventional cell
Cell: a = 3.696 Å, c = 3.433 Å
Ga ×1 at 0.0000 0.0000 0.0000; neighbours 8 Ni at 2.52 Å, 4 Fe at 2.61 Å
Fe ×1 at 0.5000 0.5000 0.0000; neighbours 8 Ni at 2.52 Å, 4 Ga at 2.61 Å, 2 Fe at 3.43 Å
Ni ×2 at 0.5000 0.0000 0.5000; neighbours 4 Fe at 2.52 Å, 4 Ga at 2.52 Å, 4 Ni at 2.61 Å
Volume 46.9 Å³ per formula unit, formation energy -0.229 eV/atom

FeNi9Ga2
Space group P4/mmm (No. 123), 12 atoms in the conventional cell
Cell: a = 3.547 Å, c = 10.606 Å
Ga ×2 at 0.5000 0.5000 0.3332; neighbours 12 Ni at 2.50–2.53 Å
Fe ×1 at 0.5000 0.5000 0.0000; neighbours 12 Ni at 2.48–2.51 Å, 4 Fe at 3.55 Å
Ni ×1 at 0.0000 0.0000 0.0000; neighbours 8 Ni at 2.48 Å, 4 Fe at 2.51 Å
Ni ×2 at 0.0000 0.0000 0.3320; neighbours 4 Ga at 2.51 Å, 8 Ni at 2.51 Å
Ni ×4 at 0.0000 0.5000 0.1632; neighbours 8 Ni at 2.48–2.52 Å, 2 Fe at 2.48 Å, 2 Ga at 2.53 Å
Ni ×2 at 0.0000 0.5000 0.5000; neighbours 4 Ga at 2.50 Å, 8 Ni at 2.51 Å
Volume 133.5 Å³ per formula unit, formation energy -0.249 eV/atom

Fe2NiGa
Space group Fm-3m (No. 225), 16 atoms in the conventional cell
Cell: a = 5.769 Å
Ga ×4 at 0.0000 0.0000 0.5000; neighbours 8 Fe at 2.50 Å, 6 Ni at 2.88 Å
Fe ×8 at 0.2500 0.2500 0.7500; neighbours 4 Ga at 2.50 Å, 4 Ni at 2.50 Å, 6 Fe at 2.88 Å
Ni ×4 at 0.0000 0.0000 0.0000; neighbours 8 Fe at 2.50 Å, 6 Ga at 2.88 Å
Volume 48.0 Å³ per formula unit, formation energy -0.025 eV/atom

NpFeGa5
Space group P4/mmm (No. 123), 7 atoms in the conventional cell
Cell: a = 4.231 Å, c = 6.722 Å
Np ×1 at 0.5000 0.5000 0.0000; neighbours 12 Ga at 2.96–2.99 Å, 2 Fe at 3.36 Å, 4 Np at 4.23 Å
Ga ×4 at 0.5000 0.0000 0.3090; neighbours 2 Fe at 2.47 Å, 7 Ga at 2.57–2.99 Å, 2 Np at 2.96 Å
Ga ×1 at 0.0000 0.0000 0.0000; neighbours 8 Ga at 2.96 Å, 4 Np at 2.99 Å
Fe ×1 at 0.5000 0.5000 0.5000; neighbours 8 Ga at 2.47 Å, 2 Np at 3.36 Å
Volume 120.4 Å³ per formula unit, formation energy -0.375 eV/atom